## Crystal structure (computed, ±0.03 eV/atom)

LiAg2N3O6
Space group Cc (No. 9), 48 atoms in the conventional cell
Cell: a = 10.002 Å, b = 7.563 Å, c = 8.385 Å, β = 90.85 °
Li ×4 at 0.7600 0.7485 0.9964; neighbours 6 O at 2.07–2.16 Å
Ag ×4 at 0.8897 0.7862 0.5482; neighbours 1 N at 2.35 Å, 3 O at 2.39–2.47 Å
Ag ×4 at 0.1182 0.7961 0.9424; neighbours 2 N at 2.19–2.29 Å, 1 O at 2.34 Å
N ×4 at 0.6652 0.4990 0.7486; neighbours 2 O at 1.24–1.26 Å, 1 Ag at 2.29 Å
N ×4 at 0.3440 0.4974 0.7464; neighbours 2 O at 1.24–1.26 Å, 1 Ag at 2.35 Å
N ×4 at 0.0223 0.5415 0.9886; neighbours 2 O at 1.24 Å, 1 Ag at 2.19 Å
O ×4 at 0.6404 0.4545 0.6064; neighbours 1 N at 1.26 Å, 1 Li at 2.16 Å, 1 Ag at 2.34 Å
O ×4 at 0.3629 0.4533 0.8904; neighbours 1 N at 1.26 Å, 1 Li at 2.07 Å, 1 Ag at 2.39 Å
O ×4 at 0.6905 0.6568 0.7716; neighbours 1 N at 1.24 Å, 1 Li at 2.12 Å
O ×4 at 0.3289 0.6574 0.7220; neighbours 1 N at 1.24 Å, 1 Li at 2.13 Å
O ×4 at 0.0811 0.6015 0.5092; neighbours 1 N at 1.24 Å, 1 Li at 2.12 Å, 1 Ag at 2.40 Å
O ×4 at 0.8982 0.4640 0.5013; neighbours 1 N at 1.25 Å, 1 Li at 2.12 Å, 1 Ag at 2.47 Å
Volume 158.6 Å³ per formula unit, formation energy -0.427 eV/atom